# Crystal structures (computed, ±0.05 eV/atom)

### Li4Cr2Sn3V3O16
Space group P1 (No. 1), 28 atoms in the conventional cell
Cell: a = 5.991 Å, b = 5.994 Å, c = 9.458 Å, α = 89.76 °, β = 89.74 °, γ = 60.17 °
Li ×1 at 0.6746 0.6429 0.1090; neighbours 4 O at 1.94–2.12 Å
Li ×1 at 0.9806 0.0311 0.0095; neighbours 4 O at 1.73–2.08 Å
Li ×1 at 0.0015 0.0217 0.5009; neighbours 4 O at 1.73–2.05 Å
Li ×1 at 0.3327 0.3308 0.6031; neighbours 4 O at 1.92–2.01 Å
V ×1 at 0.8297 0.3381 0.7858; neighbours 6 O at 2.01–2.05 Å
V ×1 at 0.6673 0.1776 0.2945; neighbours 6 O at 1.95–2.17 Å
V ×1 at 0.1976 0.1494 0.2800; neighbours 6 O at 1.80–2.12 Å
Cr ×1 at 0.6718 0.6611 0.5125; neighbours 6 O at 2.02–2.07 Å
Cr ×1 at 0.3313 0.3312 0.0159; neighbours 6 O at 2.00–2.06 Å
Sn ×1 at 0.3373 0.8296 0.7875; neighbours 6 O at 2.01–2.07 Å
Sn ×1 at 0.8298 0.8306 0.7871; neighbours 6 O at 2.01–2.07 Å
Sn ×1 at 0.1642 0.6588 0.2883; neighbours 6 O at 2.02–2.10 Å
O ×1 at 0.3325 0.8398 0.3993; neighbours 1 V at 1.97 Å, 1 Li at 1.97 Å, 1 Cr at 2.07 Å, 1 Sn at 2.10 Å
O ×1 at 0.5193 0.9600 0.6525; neighbours 1 Li at 1.98 Å, 1 Cr at 2.04 Å, 2 Sn at 2.06 Å
O ×1 at 0.6641 0.6672 0.9040; neighbours 1 Li at 1.94 Å, 2 Sn at 2.03 Å, 1 V at 2.05 Å
O ×1 at 0.0003 0.9991 0.6835; neighbours 1 Li at 1.73 Å, 2 Sn at 2.01 Å, 1 V at 2.01 Å
O ×1 at 0.0084 0.0043 0.1916; neighbours 1 Li at 1.73 Å, 2 V at 1.93–2.02 Å, 1 Sn at 2.02 Å
O ×1 at 0.8263 0.8475 0.4013; neighbours 1 V at 1.99 Å, 1 Li at 2.05 Å, 1 Cr at 2.05 Å, 1 Sn at 2.06 Å
O ×1 at 0.5246 0.5148 0.6558; neighbours 1 V at 2.01 Å, 1 Li at 2.01 Å, 1 Cr at 2.03 Å, 1 Sn at 2.07 Å
O ×1 at 0.9594 0.5159 0.6563; neighbours 1 Li at 2.00 Å, 1 V at 2.01 Å, 1 Cr at 2.02 Å, 1 Sn at 2.06 Å
O ×1 at 0.1599 0.6752 0.9088; neighbours 1 Cr at 2.05 Å, 2 Sn at 2.06 Å, 1 Li at 2.08 Å
O ×1 at 0.8431 0.3317 0.3921; neighbours 1 Li at 1.91 Å, 2 V at 1.95–2.12 Å, 1 Cr at 2.06 Å
O ×1 at 0.0432 0.4664 0.1558; neighbours 1 Li at 1.97 Å, 1 Cr at 2.00 Å, 1 V at 2.02 Å, 1 Sn at 2.07 Å
O ×1 at 0.4832 0.4666 0.1571; neighbours 1 Li at 1.96 Å, 1 V at 2.00 Å, 1 Cr at 2.01 Å, 1 Sn at 2.08 Å
O ×1 at 0.3254 0.3260 0.4001; neighbours 1 Li at 1.92 Å, 2 V at 1.95–2.04 Å, 1 Sn at 2.03 Å
O ×1 at 0.1559 0.1728 0.8986; neighbours 1 Li at 1.95 Å, 1 V at 2.01 Å, 1 Cr at 2.06 Å, 1 Sn at 2.07 Å
O ×1 at 0.4680 0.0384 0.1617; neighbours 2 V at 1.80–2.17 Å, 1 Cr at 2.05 Å, 1 Li at 2.12 Å
O ×1 at 0.6676 0.1717 0.8994; neighbours 1 Li at 1.94 Å, 1 V at 2.01 Å, 1 Cr at 2.06 Å, 1 Sn at 2.07 Å
Volume 294.6 Å³ per formula unit, formation energy −2.258 eV/atom

### HfFeAl
Space group Amm2 (No. 38), 24 atoms in the conventional cell
Cell: a = 8.251 Å, b = 5.084 Å, c = 8.877 Å
Hf ×4 at 0.1829 0.5000 0.1669; neighbours 7 Fe at 2.96–3.00 Å, 5 Al at 2.96–3.01 Å, 4 Hf at 3.02–3.10 Å
Hf ×4 at 0.2977 0.0000 0.3369; neighbours 5 Fe at 2.85–3.05 Å, 7 Al at 2.88–3.07 Å, 4 Hf at 3.08–3.34 Å
Al ×2 at 0.0000 0.0000 0.1672; neighbours 6 Fe at 2.53–2.57 Å, 6 Hf at 2.88–2.96 Å
Al ×4 at 0.5000 0.2491 0.0835; neighbours 4 Al at 2.53–2.56 Å, 2 Fe at 2.57 Å, 6 Hf at 3.00–3.07 Å
Al ×2 at 0.5000 0.5000 0.3338; neighbours 2 Fe at 2.55 Å, 4 Al at 2.55 Å, 6 Hf at 3.01–3.04 Å
Fe ×4 at 0.2457 0.5000 0.4971; neighbours 2 Fe at 2.50 Å, 4 Al at 2.53–2.57 Å, 6 Hf at 2.94–3.05 Å
Fe ×4 at 0.0000 0.2509 0.4151; neighbours 4 Fe at 2.50–2.55 Å, 2 Al at 2.54–2.57 Å, 6 Hf at 2.85–2.98 Å
Volume 46.6 Å³ per formula unit, formation energy −0.404 eV/atom

* * *

# Crystal structure (±0.03 eV/atom)

### Li2CuCr3O8
Space group Cc (No. 9), 56 atoms in the conventional cell
Cell: a = 5.739 Å, b = 9.848 Å, c = 9.609 Å, β = 94.51 °
Li ×4 at 0.9797 0.3442 0.0972; neighbours 4 O at 1.90–1.98 Å
Li ×4 at 0.5270 0.4845 0.0062; neighbours 4 O at 1.76–1.93 Å
Cr ×4 at 0.2491 0.4107 0.7905; neighbours 6 O at 1.78–2.03 Å
Cr ×4 at 0.0202 0.1548 0.7859; neighbours 6 O at 1.83–1.98 Å
Cr ×4 at 0.7530 0.3931 0.7802; neighbours 6 O at 1.76–2.02 Å
Cu ×4 at 0.0006 0.3366 0.5096; neighbours 5 O at 1.97–2.26 Å
O ×4 at 0.2765 0.4351 0.3873; neighbours 2 Cr at 1.78–1.98 Å, 1 Li at 1.93 Å, 1 Cu at 2.26 Å
O ×4 at 0.2009 0.2452 0.6651; neighbours 2 Cr at 1.85–2.03 Å, 1 Li at 1.98 Å, 1 Cu at 2.02 Å
O ×4 at 0.0166 0.3215 0.8958; neighbours 3 Cr at 1.94 Å, 1 Li at 1.98 Å
O ×4 at 0.9902 0.9853 0.6833; neighbours 1 Li at 1.76 Å, 3 Cr at 1.93 Å
O ×4 at 0.0030 0.1732 0.3915; neighbours 2 Cr at 1.88–1.97 Å, 1 Li at 1.90 Å, 1 Cu at 1.97 Å
O ×4 at 0.9838 0.4682 0.6678; neighbours 2 Cr at 1.92 Å, 1 Li at 1.97 Å, 1 Cu at 2.01 Å
O ×4 at 0.2495 0.7395 0.6872; neighbours 2 Cr at 1.76–1.94 Å, 1 Li at 1.90 Å
O ×4 at 0.7505 0.4337 0.3934; neighbours 2 Cr at 1.83–2.02 Å, 1 Li at 1.92 Å, 1 Cu at 1.99 Å
Volume 135.4 Å³ per formula unit, formation energy -1.903 eV/atom